Relaxed crystal structures (computed, ±0.7 kcal/mol per atom)

### NaTaSi2GeSO12
Space group Cc (No. 9), 72 atoms in the conventional cell
Cell: a = 14.772 Å, b = 8.620 Å, c = 9.095 Å, β = 126.55 °
Na ×4 at 0.2458 0.2390 0.5091; neighbours 6 O at 2.27–2.67 Å
Ta ×4 at 0.6101 0.7437 0.0745; neighbours 6 O at 1.90–2.00 Å
Si ×4 at 0.9973 0.4568 0.2453; neighbours 4 O at 1.60–1.63 Å
Si ×4 at 0.6447 0.3756 0.2499; neighbours 4 O at 1.62 Å
Ge ×4 at 0.4003 0.2052 0.9316; neighbours 4 O at 1.73–1.80 Å
S ×4 at 0.8597 0.8945 0.2481; neighbours 4 O at 1.43–1.50 Å
O ×4 at 0.9173 0.5358 0.0470; neighbours 1 Si at 1.60 Å, 1 Ge at 1.73 Å
O ×4 at 0.0274 0.8113 0.0683; neighbours 1 Si at 1.62 Å, 1 Ge at 1.77 Å
O ×4 at 0.8639 0.8163 0.1135; neighbours 1 S at 1.43 Å
O ×4 at 0.0593 0.4195 0.9131; neighbours 1 Si at 1.63 Å, 1 Ta at 1.92 Å
O ×4 at 0.9573 0.1478 0.9372; neighbours 1 S at 1.49 Å, 1 Ta at 2.00 Å
O ×4 at 0.1461 0.1432 0.9290; neighbours 1 Si at 1.62 Å, 1 Ta at 1.90 Å
O ×4 at 0.9120 0.6479 0.7578; neighbours 1 Si at 1.61 Å, 1 Ge at 1.76 Å, 1 Na at 2.27 Å
O ×4 at 0.3503 0.4405 0.7269; neighbours 1 S at 1.43 Å, 1 Na at 2.38 Å
O ×4 at 0.2495 0.2190 0.7768; neighbours 1 Si at 1.63 Å, 1 Ge at 1.80 Å, 1 Na at 2.41 Å
O ×4 at 0.0865 0.3483 0.2439; neighbours 1 Si at 1.62 Å, 1 Ta at 1.99 Å, 1 Na at 2.34 Å
O ×4 at 0.6577 0.5604 0.2298; neighbours 1 Si at 1.63 Å, 1 Ta at 1.95 Å, 1 Na at 2.56 Å
O ×4 at 0.7649 0.8321 0.2482; neighbours 1 S at 1.50 Å, 1 Ta at 2.00 Å, 1 Na at 2.67 Å
Volume 232.6 Å³ per formula unit, formation energy -1027 kcal/mol

### Na2Ti4Si5Ge4S7O48
Space group P1 (No. 1), 210 atoms in the conventional cell
Cell: a = 8.284 Å, b = 14.407 Å, c = 21.826 Å, α = 89.18 °, β = 89.89 °, γ = 89.68 °
Na: neighbours 6 to 8 O at 2.25–3.04 Å
Ti: neighbours 6 O at 1.72–2.20 Å
Si: neighbours 4 O at 1.57–1.65 Å
Ge: neighbours 5 to 6 O at 1.72–2.23 Å
S: neighbours 4 O at 1.42–1.53 Å
O: neighbours 0 to 1 Si at 1.57–1.65 Å, 0 to 1 Ti at 1.72–2.20 Å, 0 to 1 S at 1.42–1.53 Å, 0 to 1 Ge at 1.72–2.23 Å, 0 to 1 Na at 2.25–3.04 Å
Volume 868.2 Å³ per formula unit, formation energy -3576 kcal/mol

### Na14Ti4Si11Ge4SO48
Space group P1 (No. 1), 246 atoms in the conventional cell
Cell: a = 8.734 Å, b = 15.100 Å, c = 21.336 Å, α = 89.75 °, β = 89.61 °, γ = 89.92 °
Na: neighbours 6 to 8 O at 2.28–3.02 Å
Ti: neighbours 6 O at 1.81–2.24 Å
Si: neighbours 4 O at 1.60–1.65 Å
Ge: neighbours 5 to 6 O at 1.76–1.96 Å
S: neighbours 4 O at 1.46–1.48 Å
O: neighbours 0 to 1 S at 1.46–1.48 Å, 0 to 1 Ti at 1.81–2.24 Å, 1 to 3 Na at 2.28–3.02 Å, 0 to 1 Si at 1.60–1.65 Å, 0 to 1 Ge at 1.76–1.96 Å
Volume 937.9 Å³ per formula unit, formation energy -5073 kcal/mol

### Na6Ti4Si7Ge4S5O48
Space group P1 (No. 1), 222 atoms in the conventional cell
Cell: a = 8.480 Å, b = 14.610 Å, c = 21.845 Å, α = 88.90 °, β = 89.58 °, γ = 89.93 °
Na: neighbours 5 to 9 O at 2.21–3.00 Å
Ti: neighbours 6 O at 1.79–2.25 Å
Si: neighbours 4 O at 1.58–1.66 Å
Ge: neighbours 4 to 6 O at 1.72–2.20 Å
S: neighbours 4 O at 1.42–1.52 Å
O: neighbours 0 to 1 Si at 1.58–1.66 Å, 0 to 1 Ti at 1.79–2.25 Å, 0 to 3 Na at 2.21–3.00 Å, 0 to 1 Ge at 1.72–2.20 Å, 0 to 1 S at 1.42–1.52 Å
Volume 902.0 Å³ per formula unit, formation energy -4087 kcal/mol

### NaYSiGeS2O12
Space group Cc (No. 9), 216 atoms in the conventional cell
Cell: a = 15.053 Å, b = 8.527 Å, c = 23.453 Å, β = 95.89 °
Na ×4 at 0.4872 0.4568 0.4946; neighbours 6 O at 2.35–2.95 Å
Na ×4 at 0.1867 0.4434 0.8352; neighbours 8 O at 2.41–3.03 Å
Na ×4 at 0.3539 0.0642 0.1557; neighbours 8 O at 2.33–2.92 Å
Y ×4 at 0.4818 0.5235 0.6480; neighbours 7 O at 2.15–2.45 Å
Y ×4 at 0.1574 0.5187 0.9883; neighbours 6 O at 2.11–2.55 Å
Y ×4 at 0.3161 0.9393 0.3020; neighbours 6 O at 2.15–2.28 Å
Si ×4 at 0.4917 0.1524 0.2528; neighbours 4 O at 1.58–1.68 Å
Si ×4 at 0.4904 0.1433 0.5775; neighbours 4 O at 1.59–1.68 Å
Si ×4 at 0.1762 0.1478 0.9122; neighbours 4 O at 1.58–1.68 Å
Ge ×4 at 0.4911 0.3916 0.3547; neighbours 4 O at 1.70–1.80 Å
Ge ×4 at 0.1095 0.5088 0.6807; neighbours 4 O at 1.71–1.77 Å
Ge ×4 at 0.3366 0.0171 0.9994; neighbours 5 O at 1.73–1.98 Å
S ×4 at 0.3719 0.5484 0.2686; neighbours 4 O at 1.43–1.58 Å
S ×4 at 0.1553 0.1917 0.2363; neighbours 4 O at 1.42–1.56 Å
S ×4 at 0.1874 0.2370 0.6150; neighbours 4 O at 1.43–1.56 Å
S ×4 at 0.3462 0.6507 0.5587; neighbours 4 O at 1.46–1.50 Å
S ×4 at 0.3228 0.7385 0.9072; neighbours 4 O at 1.43–1.52 Å
S ×4 at 0.4651 0.1888 0.9215; neighbours 4 O at 1.43–1.53 Å
O ×4 at 0.0110 0.7238 0.3188; neighbours 1 Si at 1.66 Å, 1 Ge at 1.70 Å, 1 Na at 2.99 Å
O ×4 at 0.4631 0.5514 0.3083; neighbours 1 S at 1.58 Å, 1 Ge at 1.77 Å
O ×4 at 0.1457 0.2628 0.2903; neighbours 1 S at 1.42 Å, 1 Na at 2.76 Å
O ×4 at 0.4734 0.7223 0.7036; neighbours 1 Si at 1.58 Å, 1 Y at 2.15 Å, 1 Na at 2.72 Å
O ×4 at 0.0751 0.8858 0.7105; neighbours 1 S at 1.45 Å, 1 Y at 2.25 Å
O ×4 at 0.3934 0.4118 0.7119; neighbours 1 S at 1.44 Å, 1 Y at 2.31 Å
O ×4 at 0.1869 0.3994 0.6455; neighbours 1 S at 1.56 Å, 1 Ge at 1.76 Å
O ×4 at 0.0112 0.5519 0.6408; neighbours 1 Si at 1.68 Å, 1 Ge at 1.71 Å, 1 Na at 2.62 Å
O ×4 at 0.3311 0.6113 0.6174; neighbours 1 S at 1.46 Å, 1 Y at 2.43 Å, 1 Na at 2.92 Å
O ×4 at 0.1892 0.7249 0.0544; neighbours 1 S at 1.46 Å, 1 Y at 2.36 Å
O ×4 at 0.3037 0.4607 0.0173; neighbours 1 S at 1.46 Å, 1 Y at 2.29 Å, 1 Na at 2.95 Å
O ×4 at 0.0640 0.4125 0.0374; neighbours 1 Si at 1.60 Å, 1 Y at 2.11 Å
O ×4 at 0.3552 0.8125 0.9625; neighbours 1 S at 1.48 Å, 1 Ge at 1.98 Å
O ×4 at 0.2336 0.0324 0.9597; neighbours 1 Si at 1.66 Å, 1 Ge at 1.73 Å
O ×4 at 0.4308 0.0987 0.9710; neighbours 1 S at 1.53 Å, 1 Ge at 1.77 Å
O ×4 at 0.3117 0.1525 0.3606; neighbours 1 S at 1.43 Å, 1 Y at 2.28 Å
O ×4 at 0.4312 0.8895 0.3688; neighbours 1 S at 1.45 Å, 1 Y at 2.25 Å
O ×4 at 0.2109 0.8605 0.3508; neighbours 1 Si at 1.58 Å, 1 Y at 2.15 Å, 1 Na at 2.64 Å
O ×4 at 0.4002 0.3712 0.3982; neighbours 1 S at 1.52 Å, 1 Ge at 1.80 Å, 1 Na at 2.60 Å
O ×4 at 0.4372 0.6518 0.4250; neighbours 1 S at 1.43 Å, 1 Na at 2.40 Å
O ×4 at 0.0740 0.9336 0.4084; neighbours 1 Si at 1.68 Å, 1 Ge at 1.72 Å, 1 Na at 2.52 Å
O ×4 at 0.1052 0.1566 0.6245; neighbours 1 S at 1.45 Å, 1 Y at 2.29 Å
O ×4 at 0.4848 0.3287 0.5852; neighbours 1 Si at 1.59 Å, 1 Y at 2.22 Å, 1 Na at 2.39 Å
O ×4 at 0.4430 0.6540 0.5556; neighbours 1 S at 1.47 Å, 1 Na at 2.35 Å, 1 Y at 2.45 Å
O ×4 at 0.0927 0.4259 0.7456; neighbours 1 Si at 1.68 Å, 1 Ge at 1.72 Å, 1 Na at 2.41 Å
O ×4 at 0.1768 0.6789 0.6925; neighbours 1 S at 1.56 Å, 1 Ge at 1.77 Å
O ×4 at 0.3325 0.6019 0.7764; neighbours 1 S at 1.43 Å, 1 Na at 3.03 Å
O ×4 at 0.2461 0.6408 0.9129; neighbours 1 S at 1.44 Å, 1 Y at 2.55 Å, 1 Na at 2.57 Å
O ×4 at 0.1673 0.3252 0.9323; neighbours 1 Si at 1.59 Å, 1 Y at 2.12 Å, 1 Na at 2.54 Å
O ×4 at 0.0619 0.6691 0.9315; neighbours 1 S at 1.46 Å, 1 Y at 2.26 Å
O ×4 at 0.2655 0.8416 0.1402; neighbours 1 S at 1.43 Å, 1 Na at 2.33 Å
O ×4 at 0.3062 0.1901 0.0462; neighbours 1 S at 1.50 Å, 1 Ge at 1.92 Å, 1 Na at 2.81 Å
O ×4 at 0.3887 0.9310 0.0605; neighbours 1 Si at 1.67 Å, 1 Ge at 1.73 Å, 1 Na at 2.61 Å
O ×4 at 0.4181 0.0191 0.2509; neighbours 1 Si at 1.59 Å, 1 Y at 2.15 Å, 1 Na at 2.37 Å
O ×4 at 0.3178 0.6740 0.2902; neighbours 1 S at 1.47 Å, 1 Y at 2.28 Å, 1 Na at 2.54 Å
O ×4 at 0.2317 0.0859 0.2357; neighbours 1 S at 1.46 Å, 1 Y at 2.28 Å, 1 Na at 2.77 Å
Volume 249.5 Å³ per formula unit, formation energy -949 kcal/mol

### Na14Y4Si9Ge4S3O48
Space group P1 (No. 1), 246 atoms in the conventional cell
Cell: a = 8.880 Å, b = 15.382 Å, c = 21.577 Å, α = 87.50 °, β = 89.73 °, γ = 89.60 °
Na: neighbours 5 to 9 O at 2.15–3.04 Å
Y: neighbours 7 to 8 O at 2.09–2.90 Å
Si: neighbours 4 O at 1.59–1.71 Å
Ge: neighbours 5 to 6 O at 1.74–2.11 Å
S: neighbours 4 O at 1.44–1.52 Å
O: neighbours 0 to 1 Si at 1.59–1.71 Å, 0 to 3 Na at 2.15–3.04 Å, 0 to 2 Y at 2.09–2.90 Å, 0 to 1 S at 1.44–1.52 Å, 0 to 1 Ge at 1.74–2.11 Å
Volume 981.5 Å³ per formula unit, formation energy -4957 kcal/mol

---

Relaxed crystal structures (±0.03 eV per atom)

### Na2Y4Si3Ge4S9O48
Space group P1 (No. 1), 210 atoms in the conventional cell
Cell: a = 8.763 Å, b = 14.639 Å, c = 22.959 Å, α = 85.75 °, β = 89.51 °, γ = 89.99 °
Na: neighbours 5 to 7 O at 2.26–2.95 Å
Y: neighbours 6 to 8 O at 2.05–3.06 Å
Si: neighbours 4 O at 1.56–1.72 Å
Ge: neighbours 4 to 6 O at 1.67–2.21 Å
S: neighbours 4 O at 1.41–1.57 Å
O: neighbours 0 to 1 Si at 1.56–1.72 Å, 0 to 2 Y at 2.05–3.06 Å, 0 to 1 Na at 2.26–2.95 Å, 0 to 1 Ge at 1.67–2.21 Å, 0 to 1 S at 1.41–1.57 Å
Volume 979.0 Å³ per formula unit, formation energy -152.71 eV per formula unit

### Na8Y2Si5Ge2SO24
Space group P1 (No. 1), 126 atoms in the conventional cell
Cell: a = 8.878 Å, b = 8.930 Å, c = 21.824 Å, α = 88.89 °, β = 89.62 °, γ = 60.49 °
Na: neighbours 5 to 8 O at 2.24–3.05 Å
Y: neighbours 6 to 7 O at 2.09–3.19 Å
Si: neighbours 4 O at 1.59–1.67 Å
Ge: neighbours 5 to 6 O at 1.77–2.15 Å
S: neighbours 4 O at 1.45–1.48 Å
O: neighbours 0 to 1 Si at 1.59–1.67 Å, 1 to 4 Na at 2.24–3.05 Å, 0 to 2 Y at 2.09–3.19 Å, 0 to 1 Ge at 1.77–2.15 Å, 0 to 1 S at 1.45–1.48 Å
Volume 501.8 Å³ per formula unit, formation energy -112.12 eV per formula unit